# Ga–Se compounds (computed, machine-learned potential, ±0.03 eV per atom of the compound)

GaSe: Se per Ga 1.00; formation energy per Ga -1.42 eV; formation energy per Se -1.42 eV. Ga2Se3: Se per Ga 1.50; formation energy per Ga -1.86 eV; formation energy per Se -1.24 eV.

2 GaSe + Se -> Ga2Se3: -0.87 ± 0.19 eV, or -0.87 per Se

---

# Crystal structures (±3 kJ/mol per atom)

### TlGaSe2
Space group C2/c (No. 15), 64 atoms in the conventional cell
Cell: a = 10.706 Å, b = 10.708 Å, c = 15.559 Å, β = 100.69 °
Tl ×8 at 0.2206 0.5617 0.6195
Tl ×8 at 0.0514 0.7956 0.8906
Ga ×8 at 0.8997 0.1848 0.8377
Ga ×8 at 0.8524 0.4322 0.6589
Se ×8 at 0.7381 0.6930 0.2464
Se ×8 at 0.9482 0.3044 0.5632
Se ×4 at 0.0000 0.9558 0.2500
Se ×4 at 0.0000 0.4330 0.2500
Se ×8 at 0.2921 0.4327 0.4340
Volume 109.6 Å³ per formula unit, formation energy -252 kJ/mol

---

### GaV4Se8
Space group F-43m (No. 216), 52 atoms in the conventional cell
Cell: a = 10.094 Å
V ×16 at 0.1458 0.1458 0.1458
Ga ×4 at 0.2500 0.2500 0.7500
Se ×16 at 0.1131 0.8869 0.1131
Se ×16 at 0.1179 0.3821 0.1179
Volume 257.1 Å³ per formula unit, formation energy -1092 kJ/mol
Same arrangement of atoms: GaNb4S8

---

# Lowest-energy products of mixtures of solids, 0 K

Ga2Se3 + SiSe2: no products of lower energy found
HfS2 + Fe: no products of lower energy found
GdBr3 + RuBr3: no products of lower energy found
4 TaF5 + 5 Zr -> 4 Ta + 5 ZrF4   -1900 ± 60 kJ/mol
SrBr2 + LaBr3: no products of lower energy found
CeCl3 + Nb: no products of lower energy found
3 CdO + 2 Eu -> 3 Cd + Eu2O3   -897 ± 15 kJ/mol
PdS + BeS: no products of lower energy found
21 PtTe + 14 Al -> 12 PtAl + Al2Te3 + 9 PtTe2   -2479 ± 150 kJ/mol
ErF3 + Nd: no products of lower energy found